## Relaxed crystal structures (calculated, ±5 kJ/mol per atom)

### InAs2NO7
Space group P-1 (No. 2), 44 atoms in the conventional cell
Cell: a = 7.757 Å, b = 8.490 Å, c = 10.613 Å, α = 87.04 °, β = 85.45 °, γ = 73.72 °
In ×2 at 0.2319 0.2720 0.5604; neighbours 5 O at 2.06–2.14 Å
In ×2 at 0.7441 0.2104 0.1121; neighbours 6 O at 2.07–2.26 Å
As ×2 at 0.9244 0.3453 0.3390; neighbours 4 O at 1.66–1.74 Å
As ×2 at 0.6558 0.1492 0.4321; neighbours 4 O at 1.65–1.75 Å
As ×2 at 0.3615 0.3578 0.9405; neighbours 3 O at 1.61–1.67 Å
As ×2 at 0.0512 0.2031 0.8719; neighbours 4 O at 1.64–1.82 Å
N ×2 at 0.3245 0.5715 0.3192
N ×2 at 0.6273 0.0598 0.7888; neighbours 1 O at 1.15 Å
O ×2 at 0.7700 0.5262 0.3348; neighbours 1 As at 1.66 Å, 1 In at 2.09 Å
O ×2 at 0.1084 0.3652 0.3976; neighbours 1 As at 1.66 Å, 1 In at 2.06 Å
O ×2 at 0.9576 0.2584 0.1985; neighbours 1 As at 1.67 Å, 1 In at 2.10 Å
O ×2 at 0.8482 0.2140 0.4463; neighbours 2 As at 1.74 Å
O ×2 at 0.7067 0.9651 0.5027; neighbours 1 As at 1.66 Å, 1 In at 2.07 Å
O ×2 at 0.4941 0.2809 0.5145; neighbours 1 As at 1.65 Å, 1 In at 2.08 Å
O ×2 at 0.6177 0.1509 0.2796; neighbours 1 As at 1.67 Å, 1 In at 2.07 Å
O ×2 at 0.4123 0.5213 0.8863; neighbours 1 As at 1.61 Å, 1 In at 2.26 Å
O ×2 at 0.4781 0.2190 0.0346; neighbours 1 As at 1.62 Å, 1 In at 2.26 Å
O ×2 at 0.4923 0.1552 0.7729; neighbours 1 N at 1.15 Å
O ×2 at 0.1483 0.3595 0.9233; neighbours 2 As at 1.67–1.82 Å
O ×2 at 0.1723 0.0354 0.9430; neighbours 1 As at 1.65 Å, 1 In at 2.10 Å
O ×2 at 0.8413 0.2782 0.9309; neighbours 1 As at 1.66 Å, 1 In at 2.12 Å
O ×2 at 0.0731 0.2047 0.7166; neighbours 1 As at 1.64 Å, 1 In at 2.14 Å
Volume 167.1 Å³ per formula unit, formation energy -1025 kJ/mol

---

### Na3InAs2
Space group P2_1/c (No. 14), 48 atoms in the conventional cell
Cell: a = 9.619 Å, b = 7.468 Å, c = 15.613 Å, β = 92.73 °
Na ×4 at 0.6262 0.6526 0.7034; neighbours 4 As at 2.86–2.94 Å, 6 Na at 3.33–3.61 Å, 2 In at 3.34–3.45 Å
Na ×4 at 0.9398 0.9897 0.1053; neighbours 4 As at 2.99–3.23 Å, 3 In at 3.26–3.51 Å, 7 Na at 3.32–3.96 Å
Na ×4 at 0.3123 0.4685 0.6490; neighbours 5 As at 3.12–3.45 Å, 3 In at 3.32–3.61 Å, 7 Na at 3.33–4.02 Å
Na ×4 at 0.1168 0.3470 0.0459; neighbours 4 As at 2.86–2.93 Å, 7 Na at 3.19–3.47 Å, 1 In at 3.42 Å
Na ×4 at 0.5665 0.4745 0.8938; neighbours 5 As at 2.99–3.39 Å, 7 Na at 3.33–4.02 Å, 3 In at 3.43–3.59 Å
Na ×4 at 0.1786 0.5080 0.8622; neighbours 5 As at 2.92–3.30 Å, 7 Na at 3.19–3.96 Å, 3 In at 3.41–3.53 Å
In ×4 at 0.6253 0.1401 0.0417; neighbours 4 As at 2.66–2.72 Å, 7 Na at 3.32–3.61 Å, 1 In at 3.40 Å
In ×4 at 0.8626 0.1527 0.2905; neighbours 4 As at 2.68–2.76 Å, 8 Na at 3.26–3.51 Å
As ×4 at 0.6279 0.7218 0.5233; neighbours 2 In at 2.66–2.72 Å, 6 Na at 2.86–3.30 Å
As ×4 at 0.0934 0.2108 0.7254; neighbours 2 In at 2.69–2.76 Å, 7 Na at 2.86–3.27 Å
As ×4 at 0.8488 0.2631 0.9599; neighbours 2 In at 2.71 Å, 7 Na at 2.92–3.28 Å
As ×4 at 0.6225 0.2589 0.7075; neighbours 2 In at 2.68–2.70 Å, 7 Na at 2.92–3.45 Å
Volume 140.0 Å³ per formula unit, formation energy -314 kJ/mol

---

### InAsO3
Space group Amm2 (No. 38), 10 atoms in the conventional cell
Cell: a = 3.753 Å, b = 5.271 Å, c = 7.906 Å
In ×2 at 0.5000 0.5000 0.6904; neighbours 5 O at 2.16–2.28 Å
As ×2 at 0.0000 0.5000 0.0203; neighbours 4 O at 1.77–1.93 Å
O ×4 at 0.0000 0.2416 0.1628; neighbours 1 As at 1.77 Å, 2 In at 2.28 Å
O ×2 at 0.5000 0.5000 0.9632; neighbours 2 As at 1.93 Å, 1 In at 2.16 Å
Volume 78.2 Å³ per formula unit, formation energy -573 kJ/mol

---

### TlInAs2O7
Space group P-1 (No. 2), 44 atoms in the conventional cell
Cell: a = 7.781 Å, b = 8.566 Å, c = 10.456 Å, α = 88.67 °, β = 89.97 °, γ = 74.36 °
Tl ×2 at 0.6802 0.9415 0.8154; neighbours 5 O at 2.71–2.98 Å
Tl ×2 at 0.3470 0.5384 0.3205; neighbours 5 O at 2.76–3.12 Å
In ×2 at 0.2625 0.2624 0.5946; neighbours 6 O at 2.09–2.18 Å
In ×2 at 0.2650 0.7699 0.8982; neighbours 6 O at 2.12–2.16 Å
As ×2 at 0.3714 0.3312 0.8993; neighbours 4 O at 1.65–1.75 Å
As ×2 at 0.9330 0.3266 0.3576; neighbours 4 O at 1.66–1.75 Å
As ×2 at 0.6588 0.1477 0.4286; neighbours 4 O at 1.65–1.75 Å
As ×2 at 0.9515 0.7964 0.1329; neighbours 4 O at 1.66–1.76 Å
O ×2 at 0.5133 0.7800 0.9798; neighbours 1 As at 1.67 Å, 1 In at 2.14 Å, 1 Tl at 2.72 Å
O ×2 at 0.9538 0.7711 0.2917; neighbours 1 As at 1.67 Å, 1 In at 2.14 Å
O ×2 at 0.0425 0.7464 0.7902; neighbours 1 As at 1.67 Å, 1 In at 2.12 Å, 1 Tl at 2.88 Å
O ×2 at 0.5102 0.2868 0.5101; neighbours 1 As at 1.67 Å, 1 In at 2.18 Å, 2 Tl at 2.76–2.92 Å
O ×2 at 0.8750 0.6574 0.5840; neighbours 1 As at 1.66 Å, 1 In at 2.16 Å, 1 Tl at 2.88 Å
O ×2 at 0.8310 0.9727 0.0723; neighbours 1 As at 1.66 Å, 1 In at 2.16 Å, 1 Tl at 2.98 Å
O ×2 at 0.8529 0.6525 0.0687; neighbours 2 As at 1.75–1.76 Å
O ×2 at 0.6889 0.9632 0.4907; neighbours 1 As at 1.65 Å, 1 In at 2.09 Å
O ×2 at 0.2358 0.5084 0.6308; neighbours 1 As at 1.66 Å, 1 In at 2.10 Å
O ×2 at 0.3925 0.8277 0.7268; neighbours 1 As at 1.67 Å, 1 In at 2.16 Å, 1 Tl at 2.84 Å
O ×2 at 0.8383 0.2611 0.9178; neighbours 1 As at 1.67 Å, 1 In at 2.12 Å, 1 Tl at 3.12 Å
O ×2 at 0.6027 0.4846 0.1179; neighbours 1 As at 1.65 Å, 1 In at 2.16 Å, 1 Tl at 2.86 Å
O ×2 at 0.4227 0.2211 0.7672; neighbours 1 As at 1.68 Å, 1 In at 2.16 Å, 1 Tl at 2.71 Å
O ×2 at 0.1336 0.8158 0.5461; neighbours 2 As at 1.75 Å
Volume 167.7 Å³ per formula unit, formation energy -1648 kJ/mol

---

### In2AsP
Space group P-4m2 (No. 115), 4 atoms in the conventional cell
Cell: a = 4.211 Å, c = 5.948 Å
In ×2 at 0.5000 0.0000 0.7425; neighbours 2 P at 2.55 Å, 2 As at 2.60 Å
As ×1 at 0.5000 0.5000 0.0000; neighbours 4 In at 2.60 Å
P ×1 at 0.0000 0.0000 0.5000; neighbours 4 In at 2.55 Å
Volume 105.5 Å³ per formula unit, formation energy -125 kJ/mol
Same arrangement of atoms: ZnSnSb2, CdHgSe2, Ga2BiAs, MnZnTe2

---

### Pd15InAs4
Space group R-3m (No. 166), 60 atoms in the conventional cell
Cell: a = 4.391 Å, c = 53.549 Å
In ×3 at 0.0000 0.0000 0.0000; neighbours 14 Pd at 2.70–2.94 Å
As ×6 at 0.6667 0.3333 0.7365; neighbours 11 Pd at 2.48–3.02 Å
As ×6 at 0.0000 0.0000 0.8003; neighbours 14 Pd at 2.63–3.10 Å
Pd ×6 at 0.0000 0.0000 0.9496; neighbours 10 Pd at 2.68–2.95 Å, 1 In at 2.70 Å, 3 As at 2.74 Å
Pd ×6 at 0.6667 0.3333 0.8829; neighbours 4 As at 2.53–2.69 Å, 10 Pd at 2.65–3.26 Å
Pd ×6 at 0.3333 0.6667 0.8173; neighbours 4 As at 2.63–2.69 Å, 10 Pd at 2.68–3.11 Å
Pd ×6 at 0.6667 0.3333 0.6902; neighbours 1 As at 2.48 Å, 7 Pd at 2.55–2.92 Å, 3 In at 2.83 Å
Pd ×6 at 0.0000 0.0000 0.7454; neighbours 4 As at 2.58–2.94 Å, 10 Pd at 2.73–3.26 Å
Pd ×6 at 0.3333 0.6667 0.9723; neighbours 8 Pd at 2.55–2.81 Å, 3 In at 2.94 Å
Pd ×6 at 0.0000 0.0000 0.8996; neighbours 8 Pd at 2.68–2.79 Å, 6 As at 3.02–3.10 Å
Pd ×3 at 0.6667 0.3333 0.8333; neighbours 8 Pd at 2.65–2.68 Å, 6 As at 3.09 Å
Volume 298.1 Å³ per formula unit, formation energy -595 kJ/mol